Median bond lengths in relaxed crystals (computed)

| bond | neighbours | average length, median (Å) | average length, middle 80% (Å) | crystals | example |
| --- | --- | --- | --- | --- | --- |
| Li(I)–S | 6 | 2.74 | 2.63–2.81 | 7 | LiScS2 |
| Na(I)–S | 6 | 2.91 | 2.86–2.99 | 20 | NaNdS2 |
| K(I)–S | 6 | 3.22 | 3.15–3.40 | 14 | K6ZnS4 |
| Rb(I)–S | 6 | 3.33 | 3.27–3.39 | 10 | RbNdS2 |
| Cs(I)–S | 6 | 3.47 | 3.41–3.82 | 7 | CsLaS2 |

* * *

bond   neighbours  average length, median (Å)  average length, middle 80% (Å)  crystals  example
Li–Se  4           2.61                        2.52–2.71                       32        Li2SnSe3
Na–Se  4           2.87                        2.69–2.93                       22        Na6ZnSe4
K–Se   4           3.20                        2.89–3.31                       24        K6HgSe4
Rb–Se  4           3.03                        2.98–3.37                       11        RbCu3TiSe4
Cs–Se  4           3.41                        3.09–3.51                       11        CsCu3ZrSe4

* * *

{"bond": "Na–Se", "neighbours": "8", "average length, median (Å)": "3.17", "average length, middle 80% (Å)": "3.10–3.21", "crystals": "12", "example": "NaTlSe2"}
{"bond": "K–Se", "neighbours": "8", "average length, median (Å)": "3.42", "average length, middle 80% (Å)": "3.35–3.53", "crystals": "80", "example": "K16Zr12Se61"}
{"bond": "Rb–Se", "neighbours": "8", "average length, median (Å)": "3.55", "average length, middle 80% (Å)": "3.46–3.63", "crystals": "36", "example": "RbAg3Sm2Se5"}
{"bond": "Cs–Se", "neighbours": "8", "average length, median (Å)": "3.70", "average length, middle 80% (Å)": "3.59–3.76", "crystals": "64", "example": "Cs2CuNbSe4"}

* * *

Li(I)–Se: neighbours 4; average length, median 2.57 Å; average length, middle 80% 2.52–2.65 Å; crystals 8; example Li2Se. Na(I)–Se: neighbours 4; average length, median 2.92 Å; average length, middle 80% 2.89–2.93 Å; crystals 5; example Na4ZnSe3. Cs(I)–Se: neighbours 4; average length, median 3.51 Å; average length, middle 80% 3.50–3.60 Å; crystals 5; example Cs2Se.

* * *

| bond | neighbours | average length, median (Å) | average length, middle 80% (Å) | crystals | example |
| --- | --- | --- | --- | --- | --- |
| Li–N | 3 | 2.08 | 2.01–2.15 | 88 | Li3VN2 |
| Na–N | 3 | 2.50 | 2.36–2.62 | 36 | Na3CoN2 |
| K–N | 3 | 2.79 | 2.62–2.93 | 15 | KInN |
| Rb–N | 3 | 2.93 | 2.75–3.04 | 4 | RbFeN |
| Cs–N | 3 | 3.12 | 2.99–3.18 | 4 | CsSnN |

* * *

- Li–N: neighbours 6, average length, median 2.21 Å, average length, middle 80% 2.13–2.37 Å, crystals 29, example LiWN2
- Na–N: neighbours 6, average length, median 2.49 Å, average length, middle 80% 2.44–2.67 Å, crystals 39, example Na15Os7N19
- K–N: neighbours 6, average length, median 2.87 Å, average length, middle 80% 2.79–3.02 Å, crystals 53, example KAgC2N2
- Rb–N: neighbours 6, average length, median 3.05 Å, average length, middle 80% 3.00–3.09 Å, crystals 10, example RbAuC2N2
- Cs–N: neighbours 6, average length, median 3.16 Å, average length, middle 80% 3.13–3.24 Å, crystals 7, example Cs2CN2